# Crystal structures (calculated, machine-learned potential, ±0.05 eV/atom)

MoH6NO3F2
Space group C2/c (No. 15), 104 atoms in the conventional cell
Cell: a = 9.269 Å, b = 13.706 Å, c = 7.880 Å, β = 113.29 °
Mo ×8 at 0.6330 0.6483 0.7383; neighbours 4 O at 1.68–2.27 Å, 2 F at 2.04 Å, 1 Mo at 2.54 Å
H ×8 at 0.5513 0.9190 0.8652; neighbours 1 N at 1.03 Å
H ×8 at 0.5845 0.0047 0.7338; neighbours 1 N at 1.02 Å
H ×8 at 0.4121 0.2954 0.6598; neighbours 1 N at 1.02 Å
H ×8 at 0.8150 0.9465 0.6470; neighbours 1 O at 0.98 Å
H ×8 at 0.8646 0.9428 0.8660; neighbours 1 O at 0.99 Å
H ×8 at 0.4557 0.2094 0.8245; neighbours 1 N at 1.03 Å
N ×4 at 0.5000 0.9623 0.7500; neighbours 4 H at 1.02 Å
N ×4 at 0.5000 0.2529 0.7500; neighbours 4 H at 1.02 Å
O ×8 at 0.6572 0.7695 0.7317; neighbours 1 Mo at 1.68 Å
O ×8 at 0.5756 0.6228 0.9447; neighbours 2 Mo at 1.93 Å
O ×8 at 0.1739 0.9851 0.7444; neighbours 2 H at 0.98 Å, 1 Mo at 2.27 Å
F ×8 at 0.2087 0.1235 0.5316; neighbours 1 Mo at 2.04 Å
F ×8 at 0.3634 0.1264 0.9098; neighbours 1 Mo at 2.05 Å
Volume 114.9 Å³ per formula unit, formation energy −1.388 eV/atom

Cu3Cl
Space group Pm (No. 6), 4 atoms in the conventional cell
Cell: a = 3.527 Å, b = 3.353 Å, c = 5.728 Å, β = 107.26 °
Cu ×1 at 0.6628 0.0000 0.8339; neighbours 2 Cl at 2.39 Å, 2 Cu at 2.43 Å
Cu ×1 at 0.4985 0.5000 0.4921; neighbours 4 Cu at 2.44 Å, 2 Cl at 2.57–2.61 Å
Cu ×1 at 0.0162 0.0000 0.5282; neighbours 6 Cu at 2.43 Å, 2 Cl at 2.68 Å
Cl ×1 at 0.8225 0.5000 0.1458; neighbours 6 Cu at 2.39–2.68 Å
Volume 64.7 Å³ per formula unit, formation energy −0.008 eV/atom

Ca4Mg13Zn29
Space group P6_3/mmc (No. 194), 92 atoms in the conventional cell
Cell: a = 14.804 Å, c = 8.676 Å
Ca ×6 at 0.4566 0.5434 0.2500; neighbours 14 Zn at 3.03–3.44 Å, 4 Mg at 3.44 Å
Ca ×2 at 0.0000 0.0000 0.5000; neighbours 6 Zn at 2.83 Å, 6 Mg at 3.16 Å, 2 Ca at 4.34 Å
Mg ×12 at 0.1211 0.8789 0.9336; neighbours 11 Zn at 2.93–3.27 Å, 4 Mg at 2.97–3.31 Å, 1 Ca at 3.16 Å
Mg ×12 at 0.2306 0.7694 0.4567; neighbours 9 Zn at 2.67–2.99 Å, 1 Mg at 2.97 Å, 2 Ca at 3.44 Å
Mg ×2 at 0.3333 0.6667 0.7500; neighbours 8 Zn at 2.87–2.99 Å
Zn ×12 at 0.5685 0.4315 0.4087; neighbours 6 Zn at 2.65–2.99 Å, 3 Mg at 2.83–2.87 Å, 2 Ca at 3.03–3.18 Å
Zn ×12 at 0.0703 0.7549 0.2500; neighbours 5 Zn at 2.57–2.65 Å, 6 Mg at 2.90–3.27 Å, 1 Ca at 3.26 Å
Zn ×12 at 0.4059 0.2898 0.2500; neighbours 6 Zn at 2.57–2.65 Å, 4 Mg at 2.93 Å, 1 Ca at 3.44 Å
Zn ×12 at 0.3634 0.3634 0.5000; neighbours 6 Zn at 2.64–2.79 Å, 4 Mg at 2.99–3.16 Å, 2 Ca at 3.17 Å
Zn ×4 at 0.3333 0.6667 0.4049; neighbours 4 Mg at 2.67–2.99 Å, 4 Zn at 2.69–2.99 Å, 3 Ca at 3.43 Å
Zn ×6 at 0.0709 0.9291 0.2500; neighbours 2 Zn at 2.57 Å, 2 Ca at 2.83 Å, 6 Mg at 3.03–3.14 Å
Volume 823.4 Å³ per formula unit, formation energy −0.123 eV/atom

Na4ZnSn3Si3S3O24
Space group P1 (No. 1), 114 atoms in the conventional cell
Cell: a = 8.684 Å, b = 8.689 Å, c = 22.599 Å, α = 89.52 °, β = 89.40 °, γ = 60.08 °
Na: neighbours 5 to 7 O at 2.15–3.04 Å
Zn: neighbours 5 to 6 O at 1.88–2.33 Å
Si: neighbours 4 O at 1.57–1.67 Å
Sn: neighbours 6 O at 1.91–2.36 Å
S: neighbours 4 O at 1.43–1.50 Å
O: neighbours 0 to 1 Si at 1.57–1.67 Å, 0 to 1 Zn at 1.88–2.33 Å, 0 to 3 Na at 2.15–3.04 Å, 0 to 1 S at 1.43–1.50 Å, 0 to 1 Sn at 1.91–2.36 Å
Volume 492.6 Å³ per formula unit, formation energy −2.120 eV/atom

---

# Crystal structures (±0.05 eV per atom)

### Y6Cr4Al43
Space group P6_3/mcm (No. 193), 106 atoms in the conventional cell
Cell: a = 10.851 Å, c = 17.599 Å
Y ×12 at 0.4683 0.0000 0.4042
Al ×24 at 0.2333 0.3916 0.3350
Al ×12 at 0.8437 0.0000 0.8847
Al ×12 at 0.7490 0.0000 0.4700
Al ×12 at 0.4521 0.5974 0.2500
Al ×12 at 0.2470 0.4940 0.5000
Al ×8 at 0.3333 0.6667 0.3731
Al ×6 at 0.8547 0.0000 0.2500
Cr ×6 at 0.2675 0.0000 0.2500
Cr ×2 at 0.0000 0.0000 0.5000
Volume 897.2 Å³ per formula unit, formation energy -15.05 eV per formula unit

---

### MgSi2
Space group Pmn2_1 (No. 31), 12 atoms in the conventional cell
Cell: a = 3.674 Å, b = 11.749 Å, c = 5.309 Å
Mg ×2 at 0.0000 0.9395 0.4475
Mg ×2 at 0.5000 0.7193 0.2169
Si ×2 at 0.0000 0.5768 0.4408
Si ×2 at 0.5000 0.7972 0.7289
Si ×2 at 0.5000 0.1246 0.4567
Si ×2 at 0.5000 0.5923 0.7093
Volume 57.3 Å³ per formula unit, formation energy 0.14 eV per formula unit